# Relaxed crystal structures (computed, from a machine-learned potential, ±5 kJ/mol per atom)

Sm2RuZn
Space group Fm-3m (No. 225), 16 atoms in the conventional cell
Cell: a = 7.003 Å
Sm ×8; neighbours 4 Zn at 3.03 Å, 4 Ru at 3.03 Å, 6 Sm at 3.50 Å
Zn ×4; neighbours 8 Sm at 3.03 Å
Ru ×4; neighbours 8 Sm at 3.03 Å
Volume 85.9 Å³ per formula unit, formation energy -111 kJ/mol

NaH5P2O8
Space group P2_1/c (No. 14), 64 atoms in the conventional cell
Cell: a = 8.454 Å, b = 7.792 Å, c = 10.356 Å, β = 91.11 °
Na ×4; neighbours 6 O at 2.31–2.57 Å
P ×4; neighbours 4 O at 1.50–1.57 Å
P ×4; neighbours 4 O at 1.49–1.56 Å
H ×4; neighbours 1 O at 1.00 Å
H ×4; neighbours 1 O at 1.01 Å
H ×4; neighbours 1 O at 1.02 Å
H ×4; neighbours 1 O at 1.01 Å
H ×4; neighbours 1 O at 1.00 Å
O ×4; neighbours 1 P at 1.50 Å
O ×4; neighbours 1 P at 1.51 Å
O ×4; neighbours 1 H at 1.00 Å, 1 P at 1.57 Å, 1 Na at 2.47 Å
O ×4; neighbours 1 H at 1.01 Å, 1 P at 1.57 Å, 1 Na at 2.31 Å
O ×4; neighbours 1 P at 1.49 Å, 1 Na at 2.32 Å
O ×4; neighbours 1 H at 1.02 Å, 1 P at 1.55 Å, 1 Na at 2.38 Å
O ×4; neighbours 1 H at 1.01 Å, 1 P at 1.56 Å, 1 Na at 2.39 Å
O ×4; neighbours 1 H at 1.00 Å, 1 P at 1.56 Å, 1 Na at 2.57 Å
Volume 170.5 Å³ per formula unit, formation energy -2890 kJ/mol